Isostructural T2CdTl, T = Pr, Nd, Pm, Sm, Er, Tm, Yb and Lu, Fm-3m (No. 225) (computed, from a machine-learned potential, ±5 kJ/mol per atom)

{"compound": "Pr2CdTl", "a (Å)": "7.674", "volume per formula unit (Å³)": "113.0", "energy of formation (kJ/mol)": "-183"}
{"compound": "Nd2CdTl", "a (Å)": "7.634", "volume per formula unit (Å³)": "111.2", "energy of formation (kJ/mol)": "-184"}
{"compound": "Pm2CdTl", "a (Å)": "7.593", "volume per formula unit (Å³)": "109.4", "energy of formation (kJ/mol)": "-183"}
{"compound": "Sm2CdTl", "a (Å)": "7.583", "volume per formula unit (Å³)": "109.0", "energy of formation (kJ/mol)": "-184"}
{"compound": "Er2CdTl", "a (Å)": "7.385", "volume per formula unit (Å³)": "100.7", "energy of formation (kJ/mol)": "-166"}
{"compound": "Tm2CdTl", "a (Å)": "7.372", "volume per formula unit (Å³)": "100.2", "energy of formation (kJ/mol)": "-162"}
{"compound": "Yb2CdTl", "a (Å)": "7.585", "volume per formula unit (Å³)": "109.1", "energy of formation (kJ/mol)": "-174"}
{"compound": "Lu2CdTl", "a (Å)": "7.309", "volume per formula unit (Å³)": "97.6", "energy of formation (kJ/mol)": "-148"}

---

Isostructural X2CuGa, X = Sc, Y and La, Fm-3m (No. 225) (±0.05 eV per atom)

compound  a (Å)  X–Cu distance (Å)  formation energy (eV per formula unit)
Sc2CuGa   6.592  2.85               -1.94
Y2CuGa    7.038  3.05               -1.87
La2CuGa   7.414  3.21               -1.41